## AFeAsO (P4/nmm), A = La, Ce, Pr, Nd and Sm (calculated, from a machine-learned potential, ±0.03 eV per atom)

compound  a (Å)  c (Å)  A–O distance (Å)  energy of formation (eV per formula unit)
LaFeAsO   4.021  8.661  2.36              -7.88
CeFeAsO   3.968  8.431  2.33              -7.95
PrFeAsO   3.964  8.476  2.32              -7.83
NdFeAsO   3.947  8.449  2.30              -7.84
SmFeAsO   3.921  8.354  2.28              -7.81

* * *

## MgFe4As4S4 polymorphs (±8 kJ/mol)

1) P-1, 193.2 Å³ per formula unit, relative energy 12.4 kJ/mol; a = 5.712 Å, b = 5.936 Å, c = 6.013 Å, α = 71.4 °, β = 89.7 °, γ = 89.7 °
   Mg (0.000, 0.500, 0.000): 2 S at 2.31 Å, 2 As at 2.45 Å
   Fe (0.504, 0.788, 0.709): 3 S at 2.25–2.29 Å, 3 As at 2.34–2.54 Å
   Fe (0.004, 0.239, 0.763): 3 S at 2.20–2.47 Å, 3 As at 2.25–2.49 Å
   As (0.393, 0.647, 0.140): 1 S at 2.40 Å, 3 Fe at 2.48–2.54 Å
   As (0.849, 0.346, 0.401): 3 Fe at 2.25–2.49 Å, 1 Mg at 2.45 Å
   S (0.360, 0.152, 0.663): 3 Fe at 2.22–2.28 Å, 1 As at 2.40 Å
   S (0.861, 0.881, 0.826): 3 Fe at 2.20–2.47 Å, 1 Mg at 2.31 Å
2) P-1, 196.1 Å³ per formula unit, relative energy 0.0 kJ/mol; a = 5.707 Å, b = 6.003 Å, c = 6.087 Å, α = 70.1 °, β = 88.8 °, γ = 88.8 °
   Mg (0.000, 0.500, 0.500): 4 S at 2.31–2.56 Å, 2 As at 2.48 Å
   Fe (0.996, 0.758, 0.733): 3 S at 2.21–2.41 Å, 3 As at 2.26–2.44 Å
   Fe (0.496, 0.768, 0.230): 3 S at 2.25–2.46 Å, 3 As at 2.32–2.39 Å
   As (0.158, 0.358, 0.902): 3 Fe at 2.26–2.44 Å, 1 Mg at 2.48 Å
   As (0.645, 0.149, 0.156): 3 Fe at 2.30–2.39 Å, 1 S at 2.50 Å
   S (0.145, 0.879, 0.336): 3 Fe at 2.21–2.41 Å, 1 Mg at 2.31 Å
   S (0.621, 0.650, 0.636): 3 Fe at 2.40–2.46 Å, 1 As at 2.50 Å, 1 Mg at 2.56 Å

* * *

## XFe4As12 (Im-3), X = La, Ce, Pr and Nd (±5 kJ/mol per atom)

| compound | a (Å) | X–As distance (Å) | formation energy from the elements (kJ/mol) |
| --- | --- | --- | --- |
| LaFe4As12 | 8.287 | 3.14 | -708 |
| CeFe4As12 | 8.263 | 3.12 | -730 |
| PrFe4As12 | 8.268 | 3.12 | -699 |
| NdFe4As12 | 8.265 | 3.12 | -690 |